Crystal structures (computed, ±3 kJ/mol per atom)

Na6CaTi7Si6S6O48
Space group P1 (No. 1), 222 atoms in the conventional cell
Cell: a = 8.689 Å, b = 15.102 Å, c = 21.754 Å, α = 90.16 °, β = 90.02 °, γ = 90.01 °
Na: neighbours 6 to 9 O at 2.19–3.03 Å
Ca: neighbours 6 O at 2.20–2.38 Å
Ti: neighbours 6 O at 1.74–2.30 Å
Si: neighbours 4 O at 1.55–1.69 Å
S: neighbours 4 O at 1.43–1.50 Å
O: neighbours 0 to 1 Si at 1.55–1.69 Å, 0 to 1 Ti at 1.74–2.30 Å, 0 to 3 Na at 2.19–3.03 Å, 0 to 1 S at 1.43–1.50 Å, 0 to 1 Ca at 2.20–2.38 Å
Volume 951.5 Å³ per formula unit, formation energy -18366 kJ/mol

Na2Ca2Ti2SiS5O24
Space group P1 (No. 1), 108 atoms in the conventional cell
Cell: a = 8.421 Å, b = 8.472 Å, c = 22.715 Å, α = 91.27 °, β = 90.51 °, γ = 119.24 °
Na: neighbours 5 to 7 O at 2.22–2.99 Å
Ca: neighbours 6 to 8 O at 2.20–3.09 Å
Ti: neighbours 6 O at 1.72–2.19 Å
Si: neighbours 4 O at 1.55–1.72 Å
S: neighbours 4 O at 1.42–1.54 Å
O: neighbours 0 to 1 Si at 1.55–1.72 Å, 0 to 2 Ca at 2.20–3.09 Å, 0 to 1 Na at 2.22–2.99 Å, 0 to 1 S at 1.42–1.54 Å, 0 to 1 Ti at 1.72–2.19 Å
Volume 471.1 Å³ per formula unit, formation energy -8084 kJ/mol

Na4CaTiSi2SO12
Space group Cc (No. 9), 84 atoms in the conventional cell
Cell: a = 14.984 Å, b = 9.065 Å, c = 9.019 Å, β = 124.19 °
Na ×4 at 0.0217 0.4000 0.1964
Na ×4 at 0.3260 0.4127 0.8949
Na ×4 at 0.1774 0.9069 0.6343
Na ×4 at 0.2816 0.2377 0.5646
Ca ×4 at 0.4007 0.2726 0.3294
Ti ×4 at 0.0927 0.2337 0.6524
Si ×4 at 0.0033 0.0512 0.2601
Si ×4 at 0.3379 0.0886 0.9617
S ×4 at 0.1446 0.5620 0.5175
O ×4 at 0.3824 0.5134 0.1951
O ×4 at 0.5333 0.0991 0.4451
O ×4 at 0.3114 0.1306 0.1020
O ×4 at 0.0647 0.1096 0.7832
O ×4 at 0.9618 0.3357 0.5359
O ×4 at 0.1664 0.4014 0.8801
O ×4 at 0.5154 0.3433 0.6317
O ×4 at 0.3415 0.0874 0.4419
O ×4 at 0.2166 0.3644 0.1901
O ×4 at 0.0658 0.1180 0.4667
O ×4 at 0.1557 0.3992 0.5433
O ×4 at 0.2492 0.1757 0.7734
Volume 253.3 Å³ per formula unit, formation energy -5346 kJ/mol

Na10Ca3Ti5Si6S6O48
Space group P1 (No. 1), 234 atoms in the conventional cell
Cell: a = 8.861 Å, b = 15.381 Å, c = 21.967 Å, α = 89.81 °, β = 89.96 °, γ = 89.64 °
Na: neighbours 5 to 8 O at 2.18–3.04 Å
Ca: neighbours 6 O at 2.11–2.49 Å
Ti: neighbours 6 O at 1.76–2.60 Å
Si: neighbours 4 O at 1.56–1.74 Å
S: neighbours 4 O at 1.43–1.52 Å
O: neighbours 0 to 1 Si at 1.56–1.74 Å, 0 to 1 Ti at 1.76–2.60 Å, 0 to 4 Na at 2.18–3.04 Å, 0 to 1 S at 1.43–1.52 Å, 0 to 1 Ca at 2.11–2.49 Å
Volume 998.0 Å³ per formula unit, formation energy -19141 kJ/mol

Na4Ca3TiSiS5O24
Space group P1 (No. 1), 114 atoms in the conventional cell
Cell: a = 8.774 Å, b = 8.823 Å, c = 23.052 Å, α = 88.70 °, β = 88.58 °, γ = 61.78 °
Na: neighbours 5 to 8 O at 2.21–3.03 Å
Ca: neighbours 6 to 7 O at 2.14–2.98 Å
Ti: neighbours 6 O at 1.72–2.22 Å
Si: neighbours 4 O at 1.56–1.77 Å
S: neighbours 4 O at 1.44–1.53 Å
O: neighbours 0 to 1 S at 1.44–1.53 Å, 0 to 2 Ca at 2.14–2.98 Å, 0 to 3 Na at 2.21–3.03 Å, 0 to 1 Si at 1.56–1.77 Å, 0 to 1 Ti at 1.72–2.22 Å
Volume 523.9 Å³ per formula unit, formation energy -8680 kJ/mol

Na10Ca6Ti2Si3S9O48
Space group P1 (No. 1), 234 atoms in the conventional cell
Cell: a = 9.075 Å, b = 15.502 Å, c = 22.236 Å, α = 90.13 °, β = 90.26 °, γ = 90.23 °
Na: neighbours 5 to 9 O at 2.23–3.05 Å
Ca: neighbours 6 to 7 O at 2.12–3.13 Å
Ti: neighbours 6 O at 1.74–2.36 Å
Si: neighbours 4 O at 1.57–1.77 Å
S: neighbours 4 O at 1.44–1.52 Å
O: neighbours 0 to 1 Si at 1.57–1.77 Å, 0 to 2 Ca at 2.12–3.13 Å, 0 to 3 Na at 2.23–3.05 Å, 0 to 1 S at 1.44–1.52 Å, 0 to 1 Ti at 1.74–2.36 Å
Volume 1042.7 Å³ per formula unit, formation energy -18202 kJ/mol

Na14Ca6Ti2Si5S7O48
Space group P1 (No. 1), 246 atoms in the conventional cell
Cell: a = 9.035 Å, b = 15.743 Å, c = 22.040 Å, α = 89.70 °, β = 89.91 °, γ = 89.61 °
Na: neighbours 5 to 9 O at 2.15–3.05 Å
Ca: neighbours 6 to 9 O at 2.13–3.04 Å
Ti: neighbours 6 O at 1.75–2.34 Å
Si: neighbours 4 O at 1.57–1.76 Å
S: neighbours 4 O at 1.45–1.53 Å
O: neighbours 0 to 1 S at 1.45–1.53 Å, 0 to 2 Ca at 2.13–3.04 Å, 0 to 4 Na at 2.15–3.05 Å, 0 to 1 Si at 1.57–1.76 Å, 0 to 1 Ti at 1.75–2.34 Å
Volume 1045.0 Å³ per formula unit, formation energy -19886 kJ/mol

Na4CaTi3Si3S3O24
Space group P1 (No. 1), 114 atoms in the conventional cell
Cell: a = 8.717 Å, b = 8.792 Å, c = 22.325 Å, α = 88.31 °, β = 88.99 °, γ = 60.45 °
Na: neighbours 5 to 7 O at 2.17–2.97 Å
Ca: neighbours 6 to 7 O at 2.16–2.93 Å
Ti: neighbours 5 to 6 O at 1.75–2.71 Å
Si: neighbours 4 O at 1.55–1.71 Å
S: neighbours 4 O at 1.43–1.51 Å
O: neighbours 0 to 1 Si at 1.55–1.71 Å, 0 to 1 Ca at 2.16–2.93 Å, 0 to 4 Na at 2.17–2.97 Å, 0 to 1 S at 1.43–1.51 Å, 0 to 1 Ti at 1.75–2.71 Å
Volume 495.9 Å³ per formula unit, formation energy -9384 kJ/mol